## Relaxed crystal structures (computed, ±3 kJ/mol per atom)

PrI3O9
Space group Pc (No. 7), 26 atoms in the conventional cell
Cell: a = 7.703 Å, b = 6.745 Å, c = 10.880 Å, β = 134.65 °
Pr ×2 at 0.1325 0.8666 0.7575; neighbours 8 O at 2.37–2.73 Å
I ×2 at 0.2522 0.6533 0.4742; neighbours 4 O at 1.80–2.44 Å
I ×2 at 0.7670 0.5931 0.9846; neighbours 3 O at 1.80–1.84 Å
I ×2 at 0.5896 0.1335 0.7655; neighbours 3 O at 1.80–1.82 Å
O ×2 at 0.7574 0.6654 0.5335; neighbours 1 I at 1.84 Å, 1 Pr at 2.50 Å
O ×2 at 0.1176 0.5914 0.8923; neighbours 1 I at 1.82 Å, 1 Pr at 2.42 Å
O ×2 at 0.5163 0.6794 0.9517; neighbours 1 I at 1.80 Å, 1 Pr at 2.45 Å
O ×2 at 0.6203 0.5498 0.7665; neighbours 2 I at 1.80–2.44 Å
O ×2 at 0.8054 0.9596 0.9396; neighbours 1 I at 1.82 Å, 1 Pr at 2.73 Å
O ×2 at 0.4437 0.9879 0.5722; neighbours 1 I at 1.82 Å, 1 Pr at 2.63 Å
O ×2 at 0.3417 0.1184 0.7508; neighbours 1 I at 1.80 Å, 1 Pr at 2.38 Å
O ×2 at 0.1474 0.6900 0.5771; neighbours 1 I at 1.80 Å, 1 Pr at 2.37 Å
O ×2 at 0.0088 0.1932 0.7846; neighbours 1 I at 1.85 Å, 1 Pr at 2.50 Å
Volume 201.1 Å³ per formula unit, formation energy −1322 kJ/mol

---

PrI3O9
Space group P2_1/c (No. 14), 52 atoms in the conventional cell
Cell: a = 8.822 Å, b = 5.890 Å, c = 16.693 Å, β = 114.69 °
Pr ×4 at 0.1382 0.7658 0.0990; neighbours 9 O at 2.40–2.77 Å
I ×4 at 0.6403 0.6385 0.4769; neighbours 4 O at 1.81–2.34 Å, 1 I at 3.31 Å
I ×4 at 0.0705 0.8141 0.3491; neighbours 3 O at 1.81 Å
I ×4 at 0.4160 0.4077 0.8007; neighbours 3 O at 1.81–1.83 Å
O ×4 at 0.6673 0.9065 0.6172; neighbours 1 I at 1.81 Å
O ×4 at 0.0938 0.1077 0.1706; neighbours 1 I at 1.81 Å, 1 Pr at 2.46 Å
O ×4 at 0.0923 0.9159 0.4564; neighbours 1 I at 1.82 Å, 2 Pr at 2.48–2.77 Å
O ×4 at 0.6586 0.1849 0.7449; neighbours 1 I at 1.81 Å, 1 Pr at 2.49 Å
O ×4 at 0.6406 0.0883 0.0523; neighbours 2 I at 1.83–2.34 Å
O ×4 at 0.9375 0.4481 0.7935; neighbours 1 I at 1.81 Å, 1 Pr at 2.50 Å
O ×4 at 0.5936 0.4711 0.3785; neighbours 1 I at 1.81 Å, 1 Pr at 2.54 Å
O ×4 at 0.1353 0.4045 0.4924; neighbours 1 I at 1.84 Å, 2 Pr at 2.40–2.63 Å
O ×4 at 0.3705 0.0004 0.6327; neighbours 1 I at 1.83 Å, 1 Pr at 2.45 Å
Volume 197.0 Å³ per formula unit, formation energy −1381 kJ/mol

---

Pr30Ti24Se58I8O25
Space group R-3m (No. 166), 435 atoms in the conventional cell
Cell: a = 16.366 Å, c = 40.083 Å
Pr ×36 at 0.6611 0.6806 0.7452
Pr ×18 at 0.4712 0.2356 0.8823
Pr ×18 at 0.4280 0.2140 0.9784
Pr ×18 at 0.8995 0.7990 0.8644
Ti ×18 at 0.6667 0.6365 0.8333
Ti ×18 at 0.7678 0.2322 0.7323
Ti ×18 at 0.3964 0.6036 0.6930
Ti ×9 at 0.8333 0.1667 0.6667
Ti ×9 at 0.6667 0.8333 0.8333
Se ×18 at 0.5911 0.4089 0.9925
Se ×18 at 0.4463 0.2231 0.8058
Se ×18 at 0.4629 0.9258 0.7314
Se ×18 at 0.6760 0.0093 0.6667
Se ×36 at 0.1164 0.6716 0.8613
Se ×6 at 0.6667 0.3333 0.4076
Se ×18 at 0.8931 0.7862 0.0278
Se ×18 at 0.0410 0.5205 0.9368
Se ×18 at 0.7803 0.5605 0.2189
Se ×6 at 0.6667 0.3333 0.7507
I ×18 at 0.8680 0.4340 0.6085
I ×6 at 0.6667 0.3333 0.1600
O ×36 at 0.9180 0.6618 0.8718
O ×36 at 0.6855 0.5455 0.9299
O ×3 at 0.0000 0.0000 0.0000
Volume 3099.3 Å³ per formula unit, formation energy −32117 kJ/mol